Crystal structure (computed, ±0.05 eV/atom)

CePb3
Space group Pm-3m (No. 221), 4 atoms in the conventional cell
Cell: a = 4.832 Å
Ce ×1 at 0.0000 0.0000 0.0000; neighbours 12 Pb at 3.42 Å, 6 Ce at 4.83 Å
Pb ×3 at 0.0000 0.5000 0.5000; neighbours 8 Pb at 3.42 Å, 4 Ce at 3.42 Å
Volume 112.8 Å³ per formula unit, formation energy -0.556 eV/atom


Crystal structures (±5 kJ/mol per atom)

Ce2Pd2Pb
Space group P4/mbm (No. 127), 10 atoms in the conventional cell
Cell: a = 7.794 Å, c = 3.846 Å
Ce ×4 at 0.6773 0.1773 0.5000; neighbours 6 Pd at 2.91–3.07 Å, 4 Pb at 3.45 Å, 7 Ce at 3.85–4.06 Å
Pd ×4 at 0.3751 0.1249 0.0000; neighbours 1 Pd at 2.75 Å, 6 Ce at 2.91–3.07 Å, 2 Pb at 3.08 Å
Pb ×2 at 0.0000 0.0000 0.0000; neighbours 4 Pd at 3.08 Å, 8 Ce at 3.45 Å
Volume 116.8 Å³ per formula unit, formation energy −441 kJ/mol

Ce3Rh4Pb13
Space group Pm-3n (No. 223), 40 atoms in the conventional cell
Cell: a = 9.922 Å
Ce ×6 at 0.2500 0.0000 0.5000; neighbours 12 Pb at 3.48 Å, 4 Rh at 3.51 Å, 2 Ce at 4.96 Å
Rh ×8 at 0.2500 0.2500 0.2500; neighbours 6 Pb at 2.72 Å, 3 Ce at 3.51 Å
Pb ×2 at 0.0000 0.0000 0.0000; neighbours 12 Pb at 3.41 Å
Pb ×24 at 0.0000 0.1542 0.3076; neighbours 2 Rh at 2.72 Å, 4 Pb at 3.06–3.41 Å, 3 Ce at 3.48 Å
Volume 488.4 Å³ per formula unit, formation energy −860 kJ/mol